Relaxed crystal structures (calculated, ±0.03 eV per atom)

PbBi2Nb2O9
Space group Fmm2 (No. 42), 56 atoms in the conventional cell
Cell: a = 5.579 Å, b = 24.569 Å, c = 5.659 Å
Nb ×8 at 0.5000 0.0856 0.0042; neighbours 6 O at 1.86–2.13 Å
Bi ×8 at 0.5000 0.3001 0.0930; neighbours 5 O at 2.13–2.58 Å
Pb ×4 at 0.0000 0.5000 0.5336; neighbours 11 O at 2.36–3.00 Å
O ×16 at 0.2457 0.4210 0.7174; neighbours 2 Nb at 1.87–2.13 Å, 2 Pb at 2.59–3.00 Å
O ×8 at 0.2500 0.2500 0.7776; neighbours 4 Bi at 2.13–2.58 Å
O ×4 at 0.5000 0.0000 0.9512; neighbours 2 Nb at 2.12 Å, 3 Pb at 2.36–2.83 Å
O ×8 at 0.0000 0.3394 0.9578; neighbours 1 Nb at 1.86 Å, 1 Bi at 2.28 Å
Volume 193.9 Å³ per formula unit, formation energy -29.07 eV per formula unit

SrPbBi2TiNb2O12
Space group P1 (No. 1), 19 atoms in the conventional cell
Cell: a = 3.915 Å, b = 3.978 Å, c = 16.459 Å, α = 83.19 °, β = 83.23 °, γ = 89.51 °
Sr ×1 at 0.9497 0.9411 0.1195; neighbours 12 O at 2.64–2.93 Å
Ti ×1 at 0.5062 0.4896 0.0025; neighbours 6 O at 1.81–2.17 Å
Nb ×1 at 0.6211 0.6079 0.7501; neighbours 6 O at 1.84–2.15 Å
Nb ×1 at 0.3791 0.3711 0.2497; neighbours 6 O at 1.84–2.13 Å
Bi ×1 at 0.1167 0.1053 0.5799; neighbours 5 O at 2.14–2.62 Å
Bi ×1 at 0.7062 0.6925 0.4276; neighbours 5 O at 2.13–2.52 Å
Pb ×1 at 0.0529 0.9985 0.8832; neighbours 10 O at 2.41–3.06 Å
O ×1 at 0.5841 0.6133 0.8790; neighbours 1 Ti at 2.02 Å, 1 Nb at 2.11 Å, 3 Pb at 2.41–3.04 Å
O ×1 at 0.4623 0.4730 0.1187; neighbours 1 Ti at 1.89 Å, 1 Nb at 2.13 Å, 4 Sr at 2.68–2.93 Å
O ×1 at 0.2186 0.7156 0.5014; neighbours 4 Bi at 2.14–2.62 Å
O ×1 at 0.7218 0.2131 0.5005; neighbours 4 Bi at 2.13–2.58 Å
O ×1 at 0.1337 0.6606 0.7603; neighbours 2 Nb at 1.91–2.05 Å, 1 Pb at 2.55 Å
O ×1 at 0.4033 0.9077 0.2352; neighbours 2 Nb at 1.89–2.12 Å, 2 Sr at 2.68–2.74 Å
O ×1 at 0.9013 0.4146 0.2341; neighbours 2 Nb at 1.92–2.04 Å, 2 Sr at 2.64–2.81 Å
O ×1 at 0.6407 0.1435 0.7568; neighbours 2 Nb at 1.84–2.15 Å, 2 Pb at 2.79–2.93 Å
O ×1 at 0.7136 0.7175 0.6350; neighbours 1 Nb at 1.89 Å, 1 Bi at 2.25 Å
O ×1 at 0.3518 0.3584 0.3627; neighbours 1 Nb at 1.84 Å, 1 Bi at 2.36 Å
O ×1 at 0.0186 0.5433 0.0004; neighbours 2 Ti at 1.92–2.01 Å, 2 Pb at 2.48–3.06 Å, 2 Sr at 2.65–2.90 Å
O ×1 at 0.5183 0.0334 0.0033; neighbours 2 Ti at 1.81–2.17 Å, 2 Sr at 2.69–2.75 Å, 2 Pb at 2.72–2.86 Å
Volume 252.8 Å³ per formula unit, formation energy -46.48 eV per formula unit

SmBi2TiNbO9
Space group P2_1 (No. 4), 28 atoms in the conventional cell
Cell: a = 5.363 Å, b = 5.392 Å, c = 12.695 Å, β = 101.78 °
Sm ×2 at 0.2553 0.4912 0.5002; neighbours 11 O at 2.31–3.30 Å
Ti ×2 at 0.8330 0.5229 0.6710; neighbours 6 O at 1.78–2.18 Å
Nb ×2 at 0.6748 0.5264 0.3285; neighbours 6 O at 1.85–2.17 Å
Bi ×2 at 0.4783 0.4811 0.8963; neighbours 6 O at 2.18–2.66 Å
Bi ×2 at 0.0703 0.4759 0.1020; neighbours 6 O at 2.18–2.66 Å
O ×2 at 0.8317 0.5294 0.8111; neighbours 1 Ti at 1.78 Å, 2 Bi at 2.38–2.66 Å
O ×2 at 0.5264 0.5257 0.1838; neighbours 1 Nb at 1.85 Å, 2 Bi at 2.47–2.66 Å
O ×2 at 0.0263 0.8414 0.6714; neighbours 1 Nb at 1.89 Å, 1 Ti at 2.01 Å, 2 Sm at 2.52–3.30 Å
O ×2 at 0.8604 0.8455 0.3285; neighbours 1 Ti at 1.90 Å, 1 Nb at 1.99 Å, 1 Sm at 2.51 Å
O ×2 at 0.8298 0.5572 0.4995; neighbours 1 Nb at 2.17 Å, 1 Ti at 2.18 Å, 4 Sm at 2.31–3.10 Å
O ×2 at 0.2411 0.7455 0.0014; neighbours 4 Bi at 2.18–2.47 Å
O ×2 at 0.7422 0.7436 0.9990; neighbours 4 Bi at 2.18–2.44 Å
O ×2 at 0.5255 0.7574 0.6232; neighbours 1 Nb at 1.98 Å, 1 Ti at 2.07 Å, 2 Sm at 2.38–2.49 Å
O ×2 at 0.4042 0.7577 0.3770; neighbours 1 Ti at 1.93 Å, 1 Nb at 2.10 Å, 2 Sm at 2.38–2.49 Å
Volume 179.7 Å³ per formula unit, formation energy -36.62 eV per formula unit

Bi3TiNbO9
Space group P2_1 (No. 4), 28 atoms in the conventional cell
Cell: a = 5.367 Å, b = 5.420 Å, c = 12.777 Å, β = 101.64 °
Ti ×2 at 0.3329 0.0409 0.1756; neighbours 6 O at 1.79–2.24 Å
Nb ×2 at 0.1642 0.0414 0.8230; neighbours 6 O at 1.83–2.26 Å
Bi ×2 at 0.7383 0.9888 0.0021; neighbours 8 O at 2.22–2.64 Å
Bi ×2 at 0.9740 0.9921 0.3999; neighbours 6 O at 2.19–2.63 Å
Bi ×2 at 0.5673 0.9733 0.6031; neighbours 6 O at 2.17–2.55 Å
O ×2 at 0.3497 0.0624 0.3165; neighbours 1 Ti at 1.79 Å, 2 Bi at 2.45–2.49 Å
O ×2 at 0.0401 0.0416 0.6784; neighbours 1 Nb at 1.83 Å, 2 Bi at 2.55–2.63 Å
O ×2 at 0.3235 0.0835 0.0003; neighbours 2 Bi at 2.22–2.28 Å, 1 Ti at 2.24 Å, 1 Nb at 2.26 Å
O ×2 at 0.0307 0.2781 0.1335; neighbours 1 Nb at 1.92 Å, 1 Ti at 2.05 Å, 2 Bi at 2.58 Å
O ×2 at 0.9016 0.2801 0.8645; neighbours 1 Ti at 1.89 Å, 1 Nb at 2.06 Å, 2 Bi at 2.57–2.64 Å
O ×2 at 0.5264 0.3627 0.1696; neighbours 1 Nb at 1.91 Å, 1 Ti at 2.04 Å, 1 Bi at 2.46 Å
O ×2 at 0.3644 0.3648 0.8304; neighbours 1 Ti at 1.90 Å, 1 Nb at 2.05 Å, 1 Bi at 2.41 Å
O ×2 at 0.7415 0.2582 0.4996; neighbours 4 Bi at 2.19–2.43 Å
O ×2 at 0.2404 0.2585 0.4998; neighbours 4 Bi at 2.17–2.51 Å
Volume 182.0 Å³ per formula unit, formation energy -29.49 eV per formula unit

Bi2Nb3S6
Space group P6_3/mcm (No. 193), 22 atoms in the conventional cell
Cell: a = 5.710 Å, c = 17.327 Å
Nb ×6 at 0.0000 0.3261 0.2500; neighbours 6 S at 2.46 Å
Bi ×4 at 0.6667 0.3333 0.5000; neighbours 2 S at 2.80 Å
S ×8 at 0.6667 0.3333 0.1614; neighbours 3 Nb at 2.46 Å, 1 Bi at 2.80 Å
S ×4 at 0.0000 0.0000 0.6572; neighbours 3 Nb at 2.46 Å
Volume 244.6 Å³ per formula unit, formation energy -11.28 eV per formula unit
Same arrangement of atoms: Bi2Ta3S6

BiNb6S8
Space group P-3 (No. 147), 15 atoms in the conventional cell
Cell: a = 9.634 Å, c = 3.335 Å
Nb ×6 at 0.1126 0.6265 0.2502; neighbours 6 S at 2.45–2.63 Å, 2 Nb at 2.85 Å
Bi ×1 at 0.0000 0.0000 0.5000; neighbours 6 S at 3.19 Å
S ×2 at 0.6667 0.3333 0.2494; neighbours 6 Nb at 2.57 Å
S ×6 at 0.2863 0.9415 0.2492; neighbours 4 Nb at 2.45–2.63 Å, 1 Bi at 3.19 Å
Volume 268.1 Å³ per formula unit, formation energy -17.42 eV per formula unit
Same arrangement of atoms: InV6S8, TlV6S8, NaV6S8, BiNb6Se8


Relaxed crystal structure (±3 kJ/mol per atom)

### BiNb6Se8
Space group P-3 (No. 147), 15 atoms in the conventional cell
Cell: a = 10.053 Å, c = 3.436 Å
Nb ×6 at 0.5130 0.6209 0.7498; neighbours 6 Se at 2.58–2.77 Å, 2 Nb at 2.88 Å
Bi ×1 at 0.0000 0.0000 0.5000; neighbours 6 Se at 3.27 Å
Se ×6 at 0.6601 0.9393 0.7506; neighbours 4 Nb at 2.58–2.77 Å, 1 Bi at 3.27 Å
Se ×2 at 0.6667 0.3333 0.7505; neighbours 6 Nb at 2.69 Å
Volume 300.7 Å³ per formula unit, formation energy -1339 kJ/mol
Same arrangement of atoms: SnNb6S8, BiNb6S8, NaV6S8, NaNb6S8